# Average voltages against Li, lowest structures at 0 K (computed, machine-learned potential, ±0.13 V)

- RuF6: step RuF6 to LiRuF6, Li per unit of it 0 to 1, voltage against Li metal 7.24 V
- RuF6: step LiRuF6 to Li2RuF6, Li per unit of it 1 to 2, voltage against Li metal 5.27 V
- RuF6: step Li2RuF6 to Li3RuF6, Li per unit of it 2 to 3, voltage against Li metal 3.99 V
- SbF4: step SbF4 to LiSbF4, Li per unit of it 0 to 1, voltage against Li metal 4.07 V

---

# Reaction energies between solids at 0 K

SbF5 + PbF2 = PbSbF7
Formation energies (kcal/mol): SbF5 -322.0; PbF2 -160.6; PbSbF7 -509.3.
ΔE = 1×(-509.3) − 1×(-322.0) − 1×(-160.6) ≈ -27 ± 1.5 kcal/mol

LiF + AgF = LiAgF2
Formation energies (kcal/mol): LiF -148; AgF -49; LiAgF2 -194.
ΔE = 1×(-194) − 1×(-148) − 1×(-49) = 3 ± 0.7 kcal/mol

---

# ZrF4 with fluorides of the alkaline earth metals (±6 kJ/mol)

element,reaction,energy per formula unit of product (kJ/mol),change in volume (%)
Mg,MgF2 + ZrF4 ⟶ MgZrF6,-1,37.5
Ca,CaF2 + ZrF4 ⟶ CaZrF6,6,55.3
Sr,SrF2 + ZrF4 ⟶ SrZrF6,-33,1.4
Ba,BaF2 + ZrF4 ⟶ BaZrF6,-53,-5.3

---

# CuF2 with fluorides of the alkaline earth metals (±4 kJ/mol)

element  reaction              energy per formula unit of product (kJ/mol)
Ca       CaF2 + CuF2 = CaCuF4  -11
Sr       SrF2 + CuF2 = SrCuF4  -8
Ba       BaF2 + CuF2 = BaCuF4  -14